# Crystal structure (computed, ±5 kJ/mol per atom)

Sm2MnSb3
Space group R-3m (No. 166), 18 atoms in the conventional cell
Cell: a = 4.196 Å, c = 32.218 Å
Sm ×6 at 0.3333 0.6667 0.5588; neighbours 6 Sb at 3.07–3.19 Å, 1 Mn at 3.48 Å, 9 Sm at 4.20–4.50 Å
Mn ×3 at 0.3333 0.6667 0.6667; neighbours 6 Sb at 2.80 Å, 2 Sm at 3.48 Å
Sb ×6 at 0.6667 0.3333 0.7099; neighbours 3 Mn at 2.80 Å, 3 Sm at 3.19 Å
Sb ×3 at 0.6667 0.3333 0.8333; neighbours 6 Sm at 3.07 Å
Volume 163.7 Å³ per formula unit, formation energy -476 kJ/mol